Relaxed crystal structure (calculated, machine-learned potential, ±0.05 eV/atom)

PtCd
Space group P4/mmm (No. 123), 2 atoms in the conventional cell
Cell: a = 2.950 Å, c = 3.799 Å
Cd ×1 at 0.0000 0.0000 0.0000
Pt ×1 at 0.5000 0.5000 0.5000
Volume 33.1 Å³ per formula unit, formation energy -0.376 eV/atom
Same arrangement of atoms: MgGa, MgIn, MgSn, CuAu